Crystal structures (calculated, ±0.05 eV per atom)

CeNiGa3
Space group I-4m2 (No. 119), 10 atoms in the conventional cell
Cell: a = 4.120 Å, c = 10.420 Å
Ce ×2 at 0.0000 0.5000 0.7500; neighbours 14 Ga at 3.17–3.97 Å, 4 Ni at 3.32 Å, 4 Ce at 4.12 Å
Ga ×4 at 0.0000 0.5000 0.3689; neighbours 3 Ga at 2.47 Å, 2 Ni at 2.47 Å, 5 Ce at 3.17–3.97 Å
Ga ×2 at 0.5000 0.5000 0.5000; neighbours 4 Ga at 2.47 Å, 4 Ni at 2.91 Å, 4 Ce at 3.32 Å
Ni ×2 at 0.0000 0.0000 0.5000; neighbours 8 Ga at 2.47–2.91 Å, 4 Ce at 3.32 Å
Volume 88.4 Å³ per formula unit, formation energy −3.23 eV per formula unit
Same arrangement of atoms: CeCuGa3, LaPdGa3

Ba2YbRuO6
Space group Fm-3m (No. 225), 40 atoms in the conventional cell
Cell: a = 8.252 Å
Ba ×8 at 0.2500 0.7500 0.7500; neighbours 12 O at 2.92 Å
Yb ×4 at 0.0000 0.0000 0.5000; neighbours 6 O at 2.18 Å
Ru ×4 at 0.5000 0.0000 0.5000; neighbours 6 O at 1.95 Å
O ×24 at 0.5000 0.0000 0.2637; neighbours 1 Ru at 1.95 Å, 1 Yb at 2.18 Å, 4 Ba at 2.92 Å
Volume 140.5 Å³ per formula unit, formation energy −26.88 eV per formula unit
Same arrangement of atoms: Rb2NaCrCl6, Rb2NaTbCl6, Ba2EuReO6, K2HgInI6